Crystal structures (calculated, from a machine-learned potential, ±0.05 eV/atom)

EuCo2As2
Space group I4/mmm (No. 139), 10 atoms in the conventional cell
Cell: a = 3.863 Å, c = 11.730 Å
Eu ×2 at 0.5000 0.5000 0.5000; neighbours 8 As at 3.18 Å, 8 Co at 3.51 Å, 4 Eu at 3.86 Å
Co ×4 at 0.5000 0.0000 0.7500; neighbours 4 As at 2.33 Å, 4 Co at 2.73 Å, 4 Eu at 3.51 Å
As ×4 at 0.5000 0.5000 0.8607; neighbours 4 Co at 2.33 Å, 4 Eu at 3.18 Å
Volume 87.5 Å³ per formula unit, formation energy -0.729 eV/atom
Same arrangement of atoms: SrRh2As2, KRu2P2, BaIr2P2

Nb2P3O12
Space group P-1 (No. 2), 34 atoms in the conventional cell
Cell: a = 8.676 Å, b = 8.692 Å, c = 8.875 Å, α = 60.86 °, β = 61.38 °, γ = 60.19 °
Nb ×2 at 0.8578 0.8614 0.4224; neighbours 6 O at 1.96–2.07 Å
Nb ×2 at 0.6416 0.6369 0.0772; neighbours 6 O at 1.92–1.98 Å
P ×2 at 0.4751 0.0353 0.7453; neighbours 4 O at 1.50–1.54 Å
P ×2 at 0.7491 0.4660 0.7498; neighbours 4 O at 1.50–1.55 Å
P ×2 at 0.0322 0.7488 0.7493; neighbours 4 O at 1.50–1.54 Å
O ×2 at 0.6892 0.9545 0.2857; neighbours 1 P at 1.53 Å, 1 Nb at 1.96 Å
O ×2 at 0.0761 0.7036 0.2656; neighbours 1 P at 1.51 Å, 1 Nb at 2.04 Å
O ×2 at 0.9639 0.0743 0.2627; neighbours 1 P at 1.50 Å, 1 Nb at 2.04 Å
O ×2 at 0.5840 0.7857 0.2160; neighbours 1 P at 1.54 Å, 1 Nb at 1.94 Å
O ×2 at 0.4160 0.5781 0.2251; neighbours 1 P at 1.55 Å, 1 Nb at 1.92 Å
O ×2 at 0.7841 0.4145 0.2279; neighbours 1 P at 1.54 Å, 1 Nb at 1.93 Å
O ×2 at 0.1278 0.3037 0.0831; neighbours 1 P at 1.53 Å, 1 Nb at 1.97 Å
O ×2 at 0.2985 0.5003 0.0752; neighbours 1 P at 1.54 Å, 1 Nb at 1.95 Å
O ×2 at 0.4916 0.1331 0.0854; neighbours 1 P at 1.53 Å, 1 Nb at 1.98 Å
O ×2 at 0.9906 0.2332 0.4191; neighbours 1 P at 1.52 Å, 1 Nb at 1.99 Å
O ×2 at 0.2401 0.3594 0.4116; neighbours 1 P at 1.50 Å, 1 Nb at 2.06 Å
O ×2 at 0.3524 0.9747 0.4179; neighbours 1 P at 1.50 Å, 1 Nb at 2.07 Å
Volume 240.9 Å³ per formula unit, formation energy -2.629 eV/atom